Mg3Yb polymorphs (computed, ±3 kJ/mol)

A) P6_3/mmc, 105.6 Å³ per formula unit, relative energy 1.8 kJ/mol; a = 6.784 Å, c = 5.297 Å
   Yb (0.333, 0.667, 0.750): 12 Mg at 3.34–3.39 Å
   Mg (0.321, 0.160, 0.750): 8 Mg at 3.25–3.52 Å, 4 Yb at 3.34–3.39 Å
B) Fm-3m, 101.8 Å³ per formula unit, relative energy 0.0 kJ/mol; a = 7.412 Å
   Yb (0.000, 0.000, 0.000): 14 Mg at 3.21–3.71 Å
   Mg (0.250, 0.750, 0.750): 4 Mg at 3.21 Å, 4 Yb at 3.21 Å
   Mg (0.000, 0.000, 0.500): 8 Mg at 3.21 Å, 6 Yb at 3.71 Å